Relaxed crystal structures (calculated, ±0.05 eV/atom)

### Er3Pd20Si6
Space group Fm-3m (No. 225), 116 atoms in the conventional cell
Cell: a = 12.098 Å
Er ×4; neighbours 12 Pd at 2.96 Å, 6 Si at 3.24 Å
Er ×8; neighbours 16 Pd at 2.79–3.30 Å
Si ×24; neighbours 8 Pd at 2.38–2.44 Å, 1 Er at 3.24 Å
Pd ×48; neighbours 2 Si at 2.38 Å, 9 Pd at 2.64–2.99 Å, 3 Er at 2.96–3.30 Å
Pd ×32; neighbours 3 Si at 2.44 Å, 1 Er at 2.79 Å, 9 Pd at 2.82–2.99 Å
Volume 442.7 Å³ per formula unit, formation energy -0.862 eV/atom
Same arrangement of atoms: Sm3Pd20Ge6, U3Pd20Si6, Dy3Pd20Si6, Yb3Pd20Si6

---

### V4AlC3
Space group P6_3/mmc (No. 194), 16 atoms in the conventional cell
Cell: a = 2.917 Å, c = 22.649 Å
Al ×2; neighbours 6 V at 2.73 Å, 6 Al at 2.92 Å
V ×4; neighbours 3 C at 2.00 Å, 3 Al at 2.73 Å, 9 V at 2.84–2.92 Å
V ×4; neighbours 6 C at 2.07 Å, 12 V at 2.84–2.98 Å
C ×4; neighbours 6 V at 2.00–2.07 Å
C ×2; neighbours 6 V at 2.08 Å
Volume 83.5 Å³ per formula unit, formation energy -0.536 eV/atom

---

### SiO2
Space group R-3 (No. 148), 360 atoms in the conventional cell
Cell: a = 13.720 Å, c = 41.244 Å
Si ×18; neighbours 4 O at 1.60 Å
Si ×18; neighbours 4 O at 1.60 Å
Si ×18; neighbours 4 O at 1.60 Å
Si ×18; neighbours 4 O at 1.60 Å
Si ×6; neighbours 4 O at 1.60 Å
Si ×18; neighbours 4 O at 1.60 Å
Si ×18; neighbours 4 O at 1.60 Å
Si ×6; neighbours 4 O at 1.59–1.61 Å
O ×18; neighbours 2 Si at 1.60 Å
O ×18; neighbours 2 Si at 1.60 Å
O ×18; neighbours 2 Si at 1.61 Å
O ×18; neighbours 2 Si at 1.60 Å
O ×18; neighbours 2 Si at 1.60 Å
O ×18; neighbours 2 Si at 1.60 Å
O ×6; neighbours 2 Si at 1.59 Å
O ×18; neighbours 2 Si at 1.61 Å
O ×18; neighbours 2 Si at 1.60 Å
O ×18; neighbours 2 Si at 1.60 Å
O ×18; neighbours 2 Si at 1.61 Å
O ×18; neighbours 2 Si at 1.60 Å
O ×18; neighbours 2 Si at 1.60 Å
O ×18; neighbours 2 Si at 1.60 Å
Volume 56.0 Å³ per formula unit, formation energy -3.157 eV/atom

---

### MgCuFe2H2As2O10
Space group P-1 (No. 2), 18 atoms in the conventional cell
Cell: a = 5.329 Å, b = 5.893 Å, c = 7.611 Å, α = 104.97 °, β = 106.10 °, γ = 105.14 °
Mg ×1; neighbours 6 O at 1.95–2.38 Å
Fe ×2; neighbours 5 O at 1.95–2.26 Å
Cu ×1; neighbours 4 O at 1.87–2.04 Å
As ×2; neighbours 4 O at 1.65–1.77 Å
H ×2; neighbours 1 O at 0.98 Å
O ×2; neighbours 1 As at 1.66 Å, 1 Mg at 2.08 Å, 1 Fe at 2.26 Å
O ×2; neighbours 1 H at 0.98 Å, 1 As at 1.77 Å, 1 Mg at 2.38 Å
O ×2; neighbours 1 As at 1.68 Å, 1 Cu at 2.04 Å, 1 Fe at 2.17 Å
O ×2; neighbours 1 As at 1.65 Å, 1 Fe at 1.95 Å
O ×2; neighbours 1 Cu at 1.87 Å, 1 Mg at 1.95 Å, 2 Fe at 1.98–2.05 Å
Volume 207.1 Å³ per formula unit, formation energy -1.522 eV/atom

Relaxed crystal structure (±1.2 kcal/mol per atom)

Zr5AlPb3
Space group P6_3/mcm (No. 193), 18 atoms in the conventional cell
Cell: a = 8.721 Å, c = 5.898 Å
Zr ×4 at 0.3333 0.6667 0.5000
Zr ×6 at 0.7324 0.0000 0.2500
Al ×2 at 0.0000 0.0000 0.5000
Pb ×6 at 0.3860 0.0000 0.2500
Volume 194.3 Å³ per formula unit, formation energy -106 kcal/mol